Crystal structure (computed, ±1.2 kcal/mol per atom)

Nb3Fe
Space group Fm-3m (No. 225), 16 atoms in the conventional cell
Cell: a = 6.345 Å
Nb ×4 at 0.0000 0.0000 0.0000; neighbours 8 Nb at 2.75 Å, 6 Fe at 3.17 Å
Nb ×8 at 0.2500 0.2500 0.2500; neighbours 10 Nb at 2.75–3.17 Å, 4 Fe at 2.75 Å
Fe ×4 at 0.0000 0.5000 0.0000; neighbours 14 Nb at 2.75–3.17 Å
Volume 63.9 Å³ per formula unit, formation energy 1 kcal/mol

* * *

Crystal structures (±5 kJ/mol per atom)

NbFe2
Space group P6_3/mmc (No. 194), 12 atoms in the conventional cell
Cell: a = 4.834 Å, c = 7.877 Å
Nb ×4 at 0.6667 0.3333 0.9391; neighbours 12 Fe at 2.81–2.84 Å, 4 Nb at 2.95–2.98 Å
Fe ×2 at 0.0000 0.0000 0.0000; neighbours 6 Fe at 2.42 Å, 6 Nb at 2.83 Å
Fe ×6 at 0.8313 0.6627 0.2500; neighbours 6 Fe at 2.39–2.45 Å, 6 Nb at 2.81–2.84 Å
Volume 39.9 Å³ per formula unit, formation energy -33 kJ/mol
Same arrangement of atoms: DyMn2, HfRe2, NbCr2, YTc2

---

NbFe3
Space group I4/mmm (No. 139), 8 atoms in the conventional cell
Cell: a = 3.559 Å, c = 8.317 Å
Nb ×2 at 0.0000 0.0000 0.0000; neighbours 12 Fe at 2.52–2.74 Å, 4 Nb at 3.56 Å
Fe ×2 at 0.0000 0.0000 0.5000; neighbours 4 Nb at 2.52 Å, 8 Fe at 2.74 Å
Fe ×4 at 0.0000 0.5000 0.2500; neighbours 8 Fe at 2.52–2.74 Å, 4 Nb at 2.74 Å
Volume 52.7 Å³ per formula unit, formation energy 16 kJ/mol
Same arrangement of atoms: GdBi3, ScAl3, Na3Pr